# Lowest-energy products of mixtures of solids, 0 K (calculated, machine-learned potential)

EuI2 + Pb: no products of lower energy found
ScI3 + TlI: no products of lower energy found
BeF2 + CdF2: no products of lower energy found
As2O3 + MoO2: no products of lower energy found
Sc2Te3 + ZrTe2: no products of lower energy found
5 AuF3 + 2 BiF3 → Bi2Au5F21   -0.84 ± 0.2 eV
Cr2Te3 + MoTe2: no products of lower energy found
2 BiF3 + 3 Ni → 2 Bi + 3 NiF2   -1.57 ± 0.2 eV
AlN + Be: no products of lower energy found
CdI2 + Hg: no products of lower energy found


BCl3 + Ce -> B + CeCl3   -147 ± 2 kcal/mol
YCl3 + CCl4: no products of lower energy found
Ga2O3 + MgO -> MgGa2O4   -7 ± 3 kcal/mol
Li2Te + Tl: no products of lower energy found
Y2Se3 + 2 K -> K2Se + 2 YSe   -23 ± 6 kcal/mol
ZrF4 + W: no products of lower energy found
3 CdS + 2 Gd -> 3 Cd + Gd2S3   -165 ± 6 kcal/mol
MnS + Dy2S3: no products of lower energy found


TaBr5 + BaBr2: no products of lower energy found
CoBr2 + Eu → Co + EuBr2   -119 ± 1.8 kcal/mol
11 YbCl3 + 5 Ho → Ho5Cl11 + 11 YbCl2   -471 ± 18 kcal/mol
Rb2Te + Er2Te3: no products of lower energy found
3 As2O5 + 5 W → 6 As + 5 WO3   -362 ± 12 kcal/mol
2 HBr + Ni → H2 + NiBr2   -22 ± 6 kcal/mol
IrI3 + GeI4: no products of lower energy found
2 LuBr3 + 5 Mg → 3 MgBr2 + 2 MgLu   -6 ± 6 kcal/mol


5 GeF4 + 4 V -> 2 Ge + Ge3F8 + 4 VF3   -297 ± 13 kcal/mol
La2Se3 + Bi: no products of lower energy found
BiI3 + TiI4: no products of lower energy found
3 HgI2 + 2 Y -> 3 Hg + 2 YI3   -227 ± 5 kcal/mol
MnI2 + Ba -> Mn + BaI2   -84 ± 1.8 kcal/mol
PrF3 + Lu: no products of lower energy found
PdBr2 + Ca -> Pd + CaBr2   -134 ± 1.8 kcal/mol
2 AuCl3 + 3 Ba -> 2 Au + 3 BaCl2   -563 ± 5 kcal/mol